Relaxed crystal structures (calculated, machine-learned potential, ±0.05 eV per atom)

### Tb3SmNi4
Space group Pmm2 (No. 25), 8 atoms in the conventional cell
Cell: a = 3.707 Å, b = 4.209 Å, c = 10.319 Å
Tb ×1 at 0.5000 0.0000 0.8600; neighbours 7 Ni at 2.86–2.94 Å, 10 Tb at 3.55–4.21 Å
Tb ×1 at 0.5000 0.5000 0.1371; neighbours 7 Ni at 2.85–3.01 Å, 6 Tb at 3.55–4.21 Å, 4 Sm at 3.63 Å
Tb ×1 at 0.0000 0.5000 0.6412; neighbours 7 Ni at 2.87–2.95 Å, 2 Sm at 3.59 Å, 8 Tb at 3.60–4.21 Å
Sm ×1 at 0.0000 0.0000 0.3598; neighbours 7 Ni at 2.89–2.98 Å, 6 Tb at 3.59–3.63 Å, 4 Sm at 3.71–4.21 Å
Ni ×1 at 0.0000 0.0000 0.0708; neighbours 2 Ni at 2.58 Å, 6 Tb at 2.86–2.89 Å, 1 Sm at 2.98 Å
Ni ×1 at 0.5000 0.0000 0.5756; neighbours 2 Ni at 2.59 Å, 5 Tb at 2.88–2.94 Å, 2 Sm at 2.90 Å
Ni ×1 at 0.5000 0.5000 0.4287; neighbours 2 Ni at 2.59 Å, 3 Tb at 2.87–3.01 Å, 4 Sm at 2.89 Å
Ni ×1 at 0.0000 0.5000 0.9267; neighbours 2 Ni at 2.58 Å, 7 Tb at 2.85–2.95 Å
Volume 161.0 Å³ per formula unit, formation energy -3.15 eV per formula unit

---

### SmYNi2
Space group Amm2 (No. 38), 8 atoms in the conventional cell
Cell: a = 4.212 Å, b = 3.746 Å, c = 10.332 Å
Sm ×2 at 0.0000 0.5000 0.3601; neighbours 7 Ni at 2.89–2.97 Å, 6 Y at 3.57–3.63 Å, 4 Sm at 3.75–4.21 Å
Y ×2 at 0.5000 0.0000 0.1390; neighbours 7 Ni at 2.88–2.98 Å, 6 Sm at 3.57–3.63 Å, 4 Y at 3.75–4.21 Å
Ni ×2 at 0.0000 0.5000 0.0726; neighbours 2 Ni at 2.58 Å, 3 Sm at 2.89–2.97 Å, 4 Y at 2.90 Å
Ni ×2 at 0.5000 0.0000 0.4279; neighbours 2 Ni at 2.58 Å, 3 Y at 2.88–2.98 Å, 4 Sm at 2.90 Å
Volume 81.5 Å³ per formula unit, formation energy -1.54 eV per formula unit

---

### SmNiZn
Space group P-62m (No. 189), 9 atoms in the conventional cell
Cell: a = 7.039 Å, c = 3.847 Å
Sm ×3 at 0.4130 0.4130 0.5000; neighbours 5 Ni at 2.86–2.91 Å, 6 Zn at 3.12–3.18 Å, 6 Sm at 3.68–3.85 Å
Zn ×3 at 0.7625 0.7625 0.0000; neighbours 4 Ni at 2.55–2.75 Å, 2 Zn at 2.90 Å, 6 Sm at 3.12–3.18 Å
Ni ×2 at 0.6667 0.3333 0.0000; neighbours 3 Zn at 2.75 Å, 6 Sm at 2.86 Å
Ni ×1 at 0.0000 0.0000 0.5000; neighbours 6 Zn at 2.55 Å, 3 Sm at 2.91 Å
Volume 55.0 Å³ per formula unit, formation energy -1.26 eV per formula unit
Same arrangement of atoms: MgLaPd, TbCuAl, TbPtSn, YCuAl

---

### Ni3Sn
Space group Fm-3m (No. 225), 16 atoms in the conventional cell
Cell: a = 5.882 Å
Ni ×4 at 0.5000 0.0000 0.0000; neighbours 8 Ni at 2.55 Å, 6 Sn at 2.94 Å
Ni ×8 at 0.7500 0.2500 0.7500; neighbours 10 Ni at 2.55–2.94 Å, 4 Sn at 2.55 Å
Sn ×4 at 0.5000 0.0000 0.5000; neighbours 14 Ni at 2.55–2.94 Å
Volume 50.9 Å³ per formula unit, formation energy -0.87 eV per formula unit
Same arrangement of atoms: V3Mn, Yb3Pm, Na3Ag, BaEu3

---

### Ni3Sn
Space group Pm-3m (No. 221), 4 atoms in the conventional cell
Cell: a = 3.701 Å
Ni ×3 at 0.0000 0.5000 0.5000; neighbours 8 Ni at 2.62 Å, 4 Sn at 2.62 Å
Sn ×1 at 0.0000 0.0000 0.0000; neighbours 12 Ni at 2.62 Å
Volume 50.7 Å³ per formula unit, formation energy -1.03 eV per formula unit
Same arrangement of atoms: BeNi3, Ca3Sn, LiGa3, In3Bi

---

### Ni3Sn
Space group P6_3/mmc (No. 194), 8 atoms in the conventional cell
Cell: a = 5.261 Å, c = 4.222 Å
Ni ×6 at 0.8397 0.6795 0.2500; neighbours 8 Ni at 2.53–2.73 Å, 4 Sn at 2.63 Å
Sn ×2 at 0.3333 0.6667 0.2500; neighbours 12 Ni at 2.63 Å
Volume 50.6 Å³ per formula unit, formation energy -1.00 eV per formula unit
Same arrangement of atoms: Mg3Bi, Mg3Al, Mg3Sb, Mg3Zr